## Polymorphs of Na3V5Se10 (calculated, ±3 kcal/mol)

a) P1, 383.1 Å³ per formula unit, relative energy 0.0 kcal/mol; a = 6.097 Å, b = 8.038 Å, c = 9.224 Å, α = 115.3 °, β = 107.7 °, γ = 91.3 °
   Na: 6 Se at 2.87–2.99 Å
   V: 6 Se at 2.43–2.62 Å
   Se: 3 V at 2.43–2.62 Å, 1 to 2 Na at 2.87–2.99 Å
b) P1, 388.5 Å³ per formula unit, relative energy 3.5 kcal/mol; a = 6.087 Å, b = 8.346 Å, c = 8.888 Å, α = 114.3 °, β = 96.2 °, γ = 103.8 °
   Na: 6 Se at 2.86–3.17 Å
   V: 6 Se at 2.41–2.63 Å
   Se: 3 V at 2.41–2.63 Å, 1 to 2 Na at 2.86–3.17 Å

---

## Polymorphs of Na3VCPO7 (±8 kJ/mol)

a) P2_1/m, 151.6 Å³ per formula unit, relative energy 0.0 kJ/mol
   Na: 6 to 7 O at 2.29–2.81 Å
   V: 6 O at 2.10–2.22 Å
   P: 4 O at 1.53 Å
   C: 3 O at 1.27–1.29 Å
   O: 0 to 1 C at 1.27–1.29 Å, 0 to 1 V at 2.10–2.22 Å, 2 to 4 Na at 2.29–2.81 Å, 0 to 1 P at 1.53 Å

b) P2_1/m, 152.8 Å³ per formula unit, relative energy 37.0 kJ/mol
   Na: 5 to 6 O at 2.22–2.63 Å
   V: 6 O at 2.10–2.26 Å
   P: 4 O at 1.52–1.55 Å
   C: 3 O at 1.27–1.30 Å
   O: 0 to 1 C at 1.27–1.30 Å, 0 to 1 V at 2.10–2.26 Å, 2 to 3 Na at 2.22–2.63 Å, 0 to 1 P at 1.52–1.55 Å